## Relaxed crystal structure (calculated, ±0.03 eV/atom)

### Ba2CuScO4
Space group P4/mmm (No. 123), 8 atoms in the conventional cell
Cell: a = 4.110 Å, c = 7.962 Å
Ba ×2 at 0.5000 0.5000 0.7691; neighbours 8 O at 2.76–2.93 Å
Sc ×1 at 0.0000 0.0000 0.0000; neighbours 6 O at 2.05–2.19 Å
Cu ×1 at 0.0000 0.0000 0.5000; neighbours 2 O at 1.80 Å
O ×2 at 0.0000 0.5000 0.0000; neighbours 2 Sc at 2.05 Å, 4 Ba at 2.76 Å
O ×2 at 0.0000 0.0000 0.7255; neighbours 1 Cu at 1.80 Å, 1 Sc at 2.19 Å, 4 Ba at 2.93 Å
Volume 134.5 Å³ per formula unit, formation energy -2.908 eV/atom

## ScBiO3 polymorphs (±3 kJ/mol)

a) R-3, 67.7 Å³ per formula unit, energy above the lowest 42.2 kJ/mol
   Sc: 6 O at 2.09–2.19 Å
   Bi: 6 O at 2.27–2.44 Å
   O: 2 Sc at 2.09–2.19 Å, 2 Bi at 2.27–2.44 Å
b) C2/c, 68.1 Å³ per formula unit, energy above the lowest 0.0 kJ/mol
   Sc: 6 O at 2.08–2.14 Å
   Sc: 6 O at 2.07–2.16 Å
   Bi: 5 O at 2.15–2.90 Å
   O: 2 Sc at 2.07–2.14 Å, 1 Bi at 2.18 Å
   O: 2 Sc at 2.08–2.16 Å, 2 Bi at 2.15–2.90 Å
   O: 2 Sc at 2.11 Å, 2 Bi at 2.19–2.55 Å
c) R3m, 72.4 Å³ per formula unit, energy above the lowest 12.1 kJ/mol
   Sc: 6 O at 2.03–2.19 Å
   Bi: 3 O at 2.13 Å
   O: 2 Sc at 2.03–2.19 Å, 1 Bi at 2.13 Å
d) Pnma, 64.6 Å³ per formula unit, energy above the lowest 8.0 kJ/mol
   Sc: 6 O at 2.11–2.13 Å
   Bi: 8 O at 2.20–2.82 Å
   O: 2 Sc at 2.11 Å, 2 Bi at 2.20–2.61 Å
   O: 2 Sc at 2.12–2.13 Å, 3 Bi at 2.25–2.82 Å